Crystal structures (calculated, ±0.05 eV/atom)

### Ba3BiN
Space group Cm (No. 8), 10 atoms in the conventional cell
Cell: a = 7.804 Å, b = 7.768 Å, c = 5.481 Å, β = 90.26 °
Ba ×4 at 0.6562 0.7502 0.5952
Ba ×2 at 0.9068 0.0000 0.0951
Bi ×2 at 0.4009 0.0000 0.0992
N ×2 at 0.8800 0.0000 0.6148
Volume 166.1 Å³ per formula unit, formation energy -0.932 eV/atom

### Ba3Bi3N5
Space group P-1 (No. 2), 22 atoms in the conventional cell
Cell: a = 6.529 Å, b = 8.365 Å, c = 9.577 Å, α = 106.64 °, β = 100.37 °, γ = 101.54 °
Ba ×2 at 0.7663 0.4899 0.6141
Ba ×2 at 0.6864 0.8448 0.9310
Ba ×2 at 0.6857 0.6793 0.2369
Bi ×2 at 0.8631 0.3182 0.0006
Bi ×2 at 0.7241 0.9911 0.6358
Bi ×2 at 0.1950 0.8420 0.6825
N ×2 at 0.0111 0.9938 0.8073
N ×2 at 0.6139 0.7224 0.5217
N ×2 at 0.7662 0.5220 0.9219
N ×2 at 0.4986 0.0399 0.7947
N ×2 at 0.2264 0.6297 0.7812
Volume 237.6 Å³ per formula unit, formation energy -0.052 eV/atom

### BaBiNO5
Space group Cm (No. 8), 32 atoms in the conventional cell
Cell: a = 5.691 Å, b = 15.268 Å, c = 5.966 Å, β = 90.91 °
Ba ×4 at 0.4819 0.6513 0.0145
Bi ×4 at 0.4908 0.8144 0.5160
N ×2 at 0.5026 0.5000 0.4809
N ×2 at 0.5230 0.0000 0.9821
O ×4 at 0.7383 0.7477 0.7382
O ×4 at 0.2414 0.7496 0.2932
O ×2 at 0.9100 0.0000 0.2871
O ×4 at 0.0481 0.9290 0.5736
O ×4 at 0.4350 0.9287 0.0398
O ×2 at 0.2048 0.5000 0.8666
Volume 129.6 Å³ per formula unit, formation energy -1.464 eV/atom